Median bond lengths in relaxed crystals (computed)

| bond | neighbours | average length, median (Å) | average length, middle 80% (Å) | crystals | example |
| --- | --- | --- | --- | --- | --- |
| Nb(IV)–Cl | 6 | 2.41 | 2.40–2.41 | 4 | K2NbCl6 |

* * *

Relaxed crystal structures (±3 kJ/mol per atom)

Rb2NbCl6
Space group I4/mmm (No. 139), 18 atoms in the conventional cell
Cell: a = 7.213 Å, c = 9.415 Å
Rb ×4; neighbours 12 Cl at 3.47–3.61 Å
Nb ×2; neighbours 6 Cl at 2.37–2.43 Å
Cl ×4; neighbours 1 Nb at 2.37 Å, 4 Rb at 3.61 Å
Cl ×8; neighbours 1 Nb at 2.43 Å, 4 Rb at 3.47 Å
Volume 244.9 Å³ per formula unit, formation energy -1646 kJ/mol

Rb2NbCl6
Space group Fm-3m (No. 225), 36 atoms in the conventional cell
Cell: a = 9.925 Å
Rb ×8; neighbours 12 Cl at 3.51 Å
Nb ×4; neighbours 6 Cl at 2.41 Å
Cl ×24; neighbours 1 Nb at 2.41 Å, 4 Rb at 3.51 Å
Volume 244.4 Å³ per formula unit, formation energy -1645 kJ/mol
Same arrangement of atoms: K2PdBr6, Ca2OsH6, Rb2PtI6, Cs2WBr6

Ru2NbCl
Space group Fm-3m (No. 225), 16 atoms in the conventional cell
Cell: a = 6.254 Å
Nb ×4; neighbours 8 Ru at 2.71 Å, 6 Cl at 3.13 Å
Ru ×8; neighbours 4 Nb at 2.71 Å, 4 Cl at 2.71 Å
Cl ×4; neighbours 8 Ru at 2.71 Å, 6 Nb at 3.13 Å
Volume 61.2 Å³ per formula unit, formation energy 264 kJ/mol
Same arrangement of atoms: LaPmTl2, MgPrHg2, NaMg2In, SmHoZn2

Tl5Nb2S4Cl9
Space group Immm (No. 71), 40 atoms in the conventional cell
Cell: a = 6.918 Å, b = 9.397 Å, c = 15.651 Å
Nb ×4; neighbours 4 S at 2.49 Å, 4 Cl at 2.52–2.58 Å, 1 Nb at 2.89 Å
Tl ×8; neighbours 8 Cl at 3.10–3.49 Å, 2 S at 3.52 Å
Tl ×2; neighbours 6 Cl at 3.09–3.46 Å
S ×8; neighbours 1 S at 2.01 Å, 2 Nb at 2.49 Å, 2 Tl at 3.52 Å
Cl ×8; neighbours 1 Nb at 2.52 Å, 4 Tl at 3.25–3.29 Å
Cl ×8; neighbours 1 Nb at 2.58 Å, 4 Tl at 3.09–3.49 Å
Cl ×2; neighbours 6 Tl at 3.31–3.46 Å
Volume 508.7 Å³ per formula unit, formation energy -2208 kJ/mol

* * *

Numbers of Cl neighbours of Nb, 87 sites with Cl alone

5: share 52%. 6: share 48%.